Polymorphs of Cu5Se2Cl2O8 (calculated, ±3 kcal/mol)

1) P2_1/c, 228.1 Å³ per formula unit, energy above the lowest 0.0 kcal/mol; a = 6.017 Å, b = 13.679 Å, c = 5.570 Å, β = 95.7 °
   Cu: 3 to 5 O at 1.93–2.44 Å, 0 to 2 Cl at 2.28–2.73 Å
   Se: 3 O at 1.68–1.73 Å
   Cl: 3 Cu at 2.28–2.73 Å
   O: 0 to 1 Se at 1.68–1.73 Å, 2 to 4 Cu at 1.93–2.44 Å
2) P2_1/c, 236.0 Å³ per formula unit, energy above the lowest 0.9 kcal/mol; a = 5.398 Å, b = 8.009 Å, c = 11.066 Å, β = 99.4 °
   Cu: 3 to 5 O at 1.91–2.40 Å, 0 to 1 Cl at 2.26–2.69 Å
   Se: 3 O at 1.67–1.72 Å
   Cl: 2 Cu at 2.26–2.69 Å
   O: 0 to 1 Se at 1.67–1.72 Å, 2 to 4 Cu at 1.91–2.40 Å